Reactions of solids, 0 K (computed)

MgS + 2 Tm2S3 = MgTm4S7   4 ± 6 kcal/mol
Sr3N2 + 2 CrN = Sr3Cr2N4   -28 ± 7 kcal/mol
As2O5 + 2 SO2 = As2S2O9   -31 ± 7 kcal/mol
2 CrO3 + Li2O = Li2Cr2O7   -55 ± 4 kcal/mol